Relaxed crystal structures (calculated, ±0.05 eV per atom)

LuVO4
Space group I4_1/amd (No. 141), 24 atoms in the conventional cell, origin choice 2
Cell: a = 7.010 Å, c = 6.202 Å
Lu ×4 at 0.0000 0.7500 0.6250; neighbours 8 O at 2.24–2.40 Å
V ×4 at 0.5000 0.7500 0.3750; neighbours 4 O at 1.71 Å
O ×16 at 0.6867 0.2500 0.4485; neighbours 1 V at 1.71 Å, 2 Lu at 2.24–2.40 Å
Volume 76.2 Å³ per formula unit, formation energy -19.11 eV per formula unit

---

Ca5Pt2N6
Space group C2/c (No. 15), 52 atoms in the conventional cell
Cell: a = 10.018 Å, b = 6.814 Å, c = 12.023 Å, β = 105.55 °
Ca ×4 at 0.0000 0.3782 0.2500; neighbours 6 N at 2.48–2.67 Å
Ca ×8 at 0.0594 0.7473 0.5008; neighbours 6 N at 2.47–2.76 Å
Ca ×8 at 0.6667 0.3671 0.2347; neighbours 6 N at 2.44–2.84 Å
Pt ×8 at 0.2636 0.5549 0.0405; neighbours 3 N at 1.90–1.93 Å
N ×8 at 0.1283 0.5471 0.1281; neighbours 1 Pt at 1.93 Å, 5 Ca at 2.48–2.57 Å
N ×8 at 0.7902 0.5392 0.1143; neighbours 1 Pt at 1.90 Å, 5 Ca at 2.44–2.84 Å
N ×8 at 0.9547 0.0484 0.1253; neighbours 1 Pt at 1.91 Å, 5 Ca at 2.47–2.67 Å
Volume 197.7 Å³ per formula unit, formation energy -4.25 eV per formula unit

---

BaCaVP2O9
Space group P2_1/c (No. 14), 56 atoms in the conventional cell
Cell: a = 7.268 Å, b = 7.022 Å, c = 14.387 Å, β = 101.29 °
Ba ×4 at 0.8803 0.7344 0.4284; neighbours 10 O at 2.63–3.07 Å
Ca ×4 at 0.6910 0.5204 0.6601; neighbours 8 O at 2.32–2.57 Å
V ×4 at 0.6555 0.0169 0.6659; neighbours 6 O at 1.61–2.31 Å
P ×4 at 0.6216 0.2260 0.5008; neighbours 4 O at 1.52–1.58 Å
P ×4 at 0.0382 0.7226 0.1996; neighbours 4 O at 1.50–1.57 Å
O ×4 at 0.1618 0.1787 0.2802; neighbours 1 P at 1.57 Å, 1 V at 1.96 Å, 1 Ca at 2.45 Å, 1 Ba at 2.98 Å
O ×4 at 0.7194 0.4177 0.5041; neighbours 1 P at 1.52 Å, 1 Ca at 2.40 Å, 2 Ba at 2.83–3.07 Å
O ×4 at 0.5117 0.2251 0.5850; neighbours 1 P at 1.58 Å, 1 V at 2.03 Å, 1 Ca at 2.57 Å, 1 Ba at 2.83 Å
O ×4 at 0.4798 0.2971 0.9071; neighbours 1 P at 1.54 Å, 1 V at 2.01 Å, 1 Ca at 2.40 Å
O ×4 at 0.1514 0.7159 0.7984; neighbours 1 P at 1.56 Å, 1 V at 1.98 Å, 1 Ca at 2.44 Å, 1 Ba at 2.99 Å
O ×4 at 0.2412 0.5594 0.9745; neighbours 1 P at 1.53 Å, 1 V at 2.31 Å, 2 Ba at 2.90–2.96 Å
O ×4 at 0.0043 0.8820 0.1270; neighbours 1 P at 1.52 Å, 1 Ca at 2.51 Å, 2 Ba at 2.78–2.94 Å
O ×4 at 0.5459 0.4687 0.2528; neighbours 1 V at 1.61 Å, 1 Ca at 2.32 Å
O ×4 at 0.8635 0.4526 0.8261; neighbours 1 P at 1.50 Å, 1 Ca at 2.52 Å, 1 Ba at 2.63 Å
Volume 180.0 Å³ per formula unit, formation energy -42.39 eV per formula unit

---

Cs2PdSb2
Space group Cmcm (No. 63), 20 atoms in the conventional cell
Cell: a = 7.441 Å, b = 14.987 Å, c = 6.695 Å
Cs ×4 at 0.5000 0.3966 0.7500; neighbours 8 Sb at 3.85–4.64 Å, 7 Cs at 3.99–6.06 Å, 4 Pd at 4.36 Å
Cs ×4 at 0.0000 0.3010 0.7500; neighbours 2 Pd at 3.42 Å, 8 Sb at 3.79–4.71 Å, 9 Cs at 3.99–6.06 Å
Sb ×8 at 0.3129 0.1012 0.7500; neighbours 2 Pd at 2.65 Å, 1 Sb at 2.78 Å, 8 Cs at 3.79–4.71 Å
Pd ×4 at 0.0000 0.5000 0.0000; neighbours 4 Sb at 2.65 Å, 2 Pd at 3.35 Å, 6 Cs at 3.42–4.36 Å
Volume 186.6 Å³ per formula unit, formation energy -2.97 eV per formula unit

---

Cu2V3WP6O24
Space group P1 (No. 1), 36 atoms in the conventional cell
Cell: a = 8.430 Å, b = 8.492 Å, c = 8.578 Å, α = 118.84 °, β = 90.96 °, γ = 119.44 °
V ×1 at 0.6452 0.7209 0.3608; neighbours 6 O at 1.97–2.11 Å
V ×1 at 0.8713 0.2856 0.1472; neighbours 6 O at 1.92–2.04 Å
V ×1 at 0.3555 0.2838 0.6458; neighbours 6 O at 1.92–2.07 Å
Cu ×1 at 0.8666 0.8970 0.8614; neighbours 3 O at 1.99–2.07 Å
Cu ×1 at 0.5008 0.0050 0.5065; neighbours 6 O at 2.03–2.32 Å
P ×1 at 0.5489 0.7855 0.0428; neighbours 4 O at 1.49–1.59 Å
P ×1 at 0.2608 0.5166 0.4697; neighbours 4 O at 1.50–1.59 Å
P ×1 at 0.9500 0.2106 0.7425; neighbours 4 O at 1.50–1.56 Å
P ×1 at 0.0522 0.7873 0.2606; neighbours 4 O at 1.49–1.59 Å
P ×1 at 0.7422 0.4809 0.5303; neighbours 4 O at 1.48–1.61 Å
P ×1 at 0.4727 0.2241 0.9687; neighbours 4 O at 1.49–1.60 Å
W ×1 at 0.1462 0.7327 0.8698; neighbours 6 O at 1.86–1.94 Å
O ×1 at 0.3317 0.4097 0.5185; neighbours 1 P at 1.50 Å, 1 V at 1.92 Å
O ×1 at 0.1052 0.1882 0.6751; neighbours 1 P at 1.50 Å, 1 V at 1.92 Å
O ×1 at 0.5076 0.5729 0.8864; neighbours 1 P at 1.49 Å, 1 V at 1.96 Å
O ×1 at 0.7342 0.9720 0.0612; neighbours 1 P at 1.51 Å, 1 V at 2.01 Å, 1 Cu at 2.07 Å
O ×1 at 0.3759 0.7988 0.9921; neighbours 1 P at 1.59 Å, 1 W at 1.86 Å
O ×1 at 0.5509 0.8128 0.2317; neighbours 1 P at 1.52 Å, 1 V at 1.97 Å, 1 Cu at 2.32 Å
O ×1 at 0.0991 0.3472 0.2846; neighbours 1 P at 1.50 Å, 1 V at 1.92 Å
O ×1 at 0.4226 0.7085 0.4661; neighbours 1 P at 1.54 Å, 1 V at 2.07 Å, 1 Cu at 2.10 Å
O ×1 at 0.0156 0.5702 0.1915; neighbours 1 P at 1.49 Å, 1 V at 1.92 Å
O ×1 at 0.7560 0.0478 0.5796; neighbours 1 P at 1.54 Å, 1 Cu at 2.03 Å, 1 V at 2.11 Å
O ×1 at 0.0823 0.8203 0.0936; neighbours 1 P at 1.59 Å, 1 W at 1.89 Å
O ×1 at 0.8163 0.3783 0.3871; neighbours 1 P at 1.48 Å, 1 V at 1.97 Å
O ×1 at 0.1942 0.6299 0.6374; neighbours 1 P at 1.59 Å, 1 W at 1.90 Å
O ×1 at 0.9318 0.1785 0.9020; neighbours 1 P at 1.52 Å, 1 Cu at 2.01 Å, 1 V at 2.04 Å
O ×1 at 0.2476 0.9674 0.4226; neighbours 1 P at 1.54 Å, 1 Cu at 2.06 Å, 1 V at 2.07 Å
O ×1 at 0.0027 0.4430 0.8131; neighbours 1 P at 1.56 Å, 1 W at 1.91 Å
O ×1 at 0.5859 0.3102 0.5573; neighbours 1 P at 1.53 Å, 1 V at 2.05 Å, 1 Cu at 2.12 Å
O ×1 at 0.9102 0.6620 0.7338; neighbours 1 P at 1.61 Å, 1 W at 1.94 Å, 1 Cu at 1.99 Å
O ×1 at 0.4446 0.1902 0.7762; neighbours 1 P at 1.53 Å, 1 V at 1.97 Å, 1 Cu at 2.30 Å
O ×1 at 0.6266 0.1940 0.0054; neighbours 1 P at 1.50 Å, 1 V at 1.94 Å
O ×1 at 0.2731 0.0170 0.9326; neighbours 1 P at 1.60 Å, 1 W at 1.86 Å
O ×1 at 0.4895 0.4204 0.1281; neighbours 1 P at 1.49 Å, 1 V at 1.98 Å
O ×1 at 0.8900 0.8087 0.3076; neighbours 1 P at 1.50 Å, 1 V at 1.97 Å
O ×1 at 0.6940 0.6218 0.5103; neighbours 1 P at 1.52 Å, 1 V at 1.97 Å
Volume 441.8 Å³ per formula unit, formation energy -83.30 eV per formula unit

---

Ag2BBr
Space group Fm-3m (No. 225), 16 atoms in the conventional cell
Cell: a = 6.595 Å
Ag ×8 at 0.2500 0.2500 0.7500; neighbours 4 B at 2.86 Å, 4 Br at 2.86 Å
B ×4 at 0.5000 0.0000 0.5000; neighbours 8 Ag at 2.86 Å
Br ×4 at 0.0000 0.5000 0.0000; neighbours 8 Ag at 2.86 Å
Volume 71.7 Å³ per formula unit, formation energy 4.45 eV per formula unit